# Crystal structures of BaMg6ZnO8 (computed, from a machine-learned potential, ±2 kcal/mol)

a) I4mm, 186.8 Å³ per formula unit, relative energy 6.8 kcal/mol; a = 4.140 Å, c = 21.795 Å
   Ba: 5 O at 2.48–2.94 Å
   Mg: 5 to 6 O at 2.01–2.37 Å
   Zn: 5 O at 1.96–2.08 Å
   O: 0 to 2 Zn at 1.96–2.08 Å, 3 to 6 Mg at 2.01–2.37 Å, 0 to 2 Ba at 2.48–2.94 Å

b) Pm, 187.8 Å³ per formula unit, relative energy 0.0 kcal/mol; a = 4.140 Å, b = 4.140 Å, c = 10.960 Å, β = 90.9 °
   Ba: 5 O at 2.47–2.94 Å
   Mg: 5 to 6 O at 1.97–2.37 Å
   Zn: 5 O at 2.04–2.08 Å
   O: 1 to 6 Mg at 1.97–2.37 Å, 0 to 2 Zn at 2.04–2.08 Å, 0 to 2 Ba at 2.47–2.94 Å


# Crystal structures of LiBa2Zn2S2O2 (±1.4 kcal/mol)

A) Cm, 175.0 Å³ per formula unit, energy above the lowest 0.0 kcal/mol; a = 12.280 Å, b = 3.998 Å, c = 7.377 Å, β = 104.8 °
   Ba: 2 to 3 O at 2.56–2.97 Å, 5 S at 3.33–3.55 Å
   Li: 2 O at 2.00 Å, 2 S at 2.63–2.72 Å
   Zn: 1 to 2 O at 1.92–1.98 Å, 2 S at 2.38 Å
   S: 2 Zn at 2.38 Å, 1 Li at 2.63–2.72 Å, 5 Ba at 3.33–3.55 Å
   O: 1 to 2 Zn at 1.92–1.98 Å, 2 to 3 Ba at 2.56–2.97 Å, 0 to 2 Li at 2.00 Å

B) Cm, 174.8 Å³ per formula unit, energy above the lowest 12.5 kcal/mol; a = 12.399 Å, b = 4.099 Å, c = 6.955 Å, β = 98.6 °
   Ba: 2 to 4 O at 2.63–3.27 Å, 5 S at 3.17–3.93 Å
   Li: 1 O at 1.83 Å, 3 S at 2.44–2.48 Å
   Zn: 1 to 2 O at 1.91–2.00 Å, 2 S at 2.39–2.47 Å
   S: 2 Zn at 2.39–2.47 Å, 1 to 2 Li at 2.44–2.48 Å, 5 Ba at 3.17–3.93 Å
   O: 0 to 1 Li at 1.83 Å, 1 to 2 Zn at 1.91–2.00 Å, 2 to 4 Ba at 2.63–3.27 Å

C) Pm, 173.1 Å³ per formula unit, energy above the lowest 0.7 kcal/mol; a = 6.064 Å, b = 3.939 Å, c = 7.360 Å, β = 100.0 °
   Ba: 4 O at 2.75–2.91 Å, 4 S at 3.21–3.94 Å
   Li: 3 S at 2.30–2.36 Å
   Zn: 2 O at 1.97–2.02 Å, 1 to 2 S at 2.32–2.35 Å
   S: 1 to 2 Li at 2.30–2.36 Å, 1 to 2 Zn at 2.32–2.35 Å, 4 Ba at 3.21–3.94 Å
   O: 2 Zn at 1.97–2.02 Å, 4 Ba at 2.75–2.91 Å


# Crystal structures of BaMg14Zn (±10 kJ/mol)

1) Amm2, 392.2 Å³ per formula unit, relative energy 0.0 kJ/mol
   Ba: 2 Zn at 3.24 Å, 14 Mg at 3.30–4.23 Å
   Mg: 8 to 12 Mg at 3.05–3.50 Å, 0 to 1 Zn at 2.83–3.23 Å, 0 to 2 Ba at 3.30–4.23 Å
   Zn: 8 Mg at 2.83–3.23 Å, 2 Ba at 3.24 Å
2) P-6m2, 390.9 Å³ per formula unit, relative energy 26.5 kJ/mol
   Ba: 12 Mg at 3.28–3.42 Å
   Mg: 10 to 12 Mg at 3.08–3.44 Å, 0 to 2 Zn at 3.06–3.28 Å, 0 to 2 Ba at 3.28–3.42 Å
   Zn: 12 Mg at 3.06–3.28 Å


# Crystal structures of BaZn2N2 (±0.8 kcal/mol)

1) I4/mcm, 85.7 Å³ per formula unit, relative energy 4.4 kcal/mol; a = 6.621 Å, c = 7.816 Å
   Ba (0.000, 0.000, 0.250): 8 N at 3.15 Å
   Zn (0.868, 0.368, 0.500): 3 N at 1.89–1.98 Å, 1 Zn at 2.48 Å
   N (0.834, 0.334, 0.000): 3 Zn at 1.89–1.98 Å, 4 Ba at 3.15 Å
2) P-3m1, 73.3 Å³ per formula unit, relative energy 0.0 kcal/mol; a = 3.600 Å, c = 6.532 Å
   Ba (0.000, 0.000, 0.500): 6 N at 2.81 Å
   Zn (0.667, 0.333, 0.121): 4 N at 2.16 Å
   N (0.667, 0.333, 0.789): 4 Zn at 2.16 Å, 3 Ba at 2.81 Å


# BaZnAF7 in P2_1/c (No. 14): A = Cr, Mo and W (±0.7 kcal/mol per atom)

compound,a (Å),b (Å),c (Å),β (°),A–F distance (Å),energy of formation (kcal/mol)
BaZnCrF7,5.523,9.807,9.496,93.0,1.86,−761
BaZnMoF7,5.628,9.992,9.704,92.7,2.01,−702
BaZnWF7,5.621,10.041,9.724,92.5,2.03,−670


# Relaxed crystal structure

BaMg14ZnO16
Space group Pmm2 (No. 25), 32 atoms in the conventional cell
Cell: a = 4.141 Å, b = 8.192 Å, c = 10.098 Å
Ba ×1 at 0.0000 0.5000 0.0527; neighbours 6 O at 2.38–3.38 Å
Mg ×1 at 0.0000 0.0000 0.5071; neighbours 6 O at 2.03–2.38 Å
Mg ×1 at 0.0000 0.5000 0.5206; neighbours 6 O at 1.99–2.13 Å
Mg ×2 at 0.5000 0.7665 0.9349; neighbours 5 O at 2.06–2.18 Å
Mg ×2 at 0.5000 0.7526 0.5116; neighbours 6 O at 2.03–2.28 Å
Mg ×1 at 0.5000 0.0000 0.7035; neighbours 5 O at 2.00–2.07 Å
Mg ×1 at 0.5000 0.5000 0.7356; neighbours 6 O at 2.02–2.21 Å
Mg ×1 at 0.5000 0.0000 0.2436; neighbours 5 O at 2.09–2.15 Å
Mg ×1 at 0.5000 0.5000 0.3189; neighbours 5 O at 1.99–2.07 Å
Mg ×2 at 0.0000 0.7527 0.7347; neighbours 6 O at 2.04–2.30 Å
Mg ×2 at 0.0000 0.7547 0.3079; neighbours 5 O at 2.01–2.09 Å
Zn ×1 at 0.0000 0.0000 0.0116; neighbours 4 O at 1.95–2.08 Å
O ×1 at 0.0000 0.0000 0.7088; neighbours 5 Mg at 2.04–2.07 Å
O ×1 at 0.0000 0.5000 0.7179; neighbours 5 Mg at 1.99–2.08 Å, 1 Ba at 3.38 Å
O ×1 at 0.0000 0.0000 0.2719; neighbours 5 Mg at 2.04–2.38 Å
O ×1 at 0.0000 0.5000 0.3096; neighbours 5 Mg at 2.07–2.13 Å, 1 Ba at 2.59 Å
O ×2 at 0.5000 0.7580 0.7310; neighbours 6 Mg at 2.00–2.22 Å
O ×2 at 0.5000 0.7430 0.2859; neighbours 5 Mg at 2.02–2.28 Å
O ×1 at 0.5000 0.0000 0.0303; neighbours 2 Zn at 2.08 Å, 3 Mg at 2.14 Å
O ×1 at 0.5000 0.5000 0.9358; neighbours 3 Mg at 2.02–2.18 Å, 2 Ba at 2.38 Å
O ×1 at 0.5000 0.0000 0.5038; neighbours 5 Mg at 2.02–2.07 Å
O ×1 at 0.5000 0.5000 0.5163; neighbours 6 Mg at 1.99–2.21 Å
O ×2 at 0.0000 0.7771 0.9426; neighbours 1 Zn at 1.95 Å, 3 Mg at 2.07–2.11 Å, 1 Ba at 2.53 Å
O ×2 at 0.0000 0.7521 0.5073; neighbours 6 Mg at 2.01–2.30 Å
Volume 342.6 Å³ per formula unit, formation energy -2118 kcal/mol